Crystal structures (computed, machine-learned potential, ±0.7 kcal/mol per atom)

### K6Na2PtTe2O26
Space group P1 (No. 1), 37 atoms in the conventional cell
Cell: a = 6.710 Å, b = 8.925 Å, c = 11.135 Å, α = 77.20 °, β = 88.07 °, γ = 80.67 °
K ×1; neighbours 6 O at 2.65–3.13 Å
K ×1; neighbours 8 O at 2.64–3.41 Å
K ×1; neighbours 8 O at 2.64–3.50 Å
K ×1; neighbours 9 O at 2.64–3.54 Å
K ×1; neighbours 6 O at 2.62–2.99 Å
K ×1; neighbours 7 O at 2.57–3.15 Å
Na ×1; neighbours 6 O at 2.27–2.65 Å
Na ×1; neighbours 5 O at 2.27–2.75 Å
Te ×1; neighbours 5 O at 1.83–2.02 Å
Te ×1; neighbours 5 O at 1.82–2.02 Å
Pt ×1; neighbours 6 O at 1.86–2.01 Å
O ×1; neighbours 1 Pt at 1.86 Å, 1 Na at 2.47 Å, 1 K at 2.83 Å
O ×1; neighbours 1 Pt at 1.86 Å, 1 Na at 2.47 Å, 1 K at 2.79 Å
O ×1; neighbours 1 Te at 1.94 Å, 1 Pt at 2.01 Å, 1 K at 2.65 Å
O ×1; neighbours 1 Pt at 1.99 Å, 1 Te at 2.02 Å, 1 Na at 2.41 Å, 1 K at 2.68 Å
O ×1; neighbours 1 Te at 1.94 Å, 1 Pt at 2.01 Å, 1 K at 2.71 Å
O ×1; neighbours 1 Pt at 2.00 Å, 1 Te at 2.02 Å, 1 Na at 2.35 Å, 1 K at 2.64 Å
O ×1; neighbours 2 O at 1.26 Å
O ×1; neighbours 2 O at 1.27 Å, 1 K at 3.54 Å
O ×1; neighbours 1 Te at 1.83 Å, 1 Na at 2.29 Å, 2 K at 2.61–2.65 Å
O ×1; neighbours 1 Te at 1.83 Å, 1 Na at 2.30 Å, 2 K at 2.63 Å
O ×1; neighbours 1 Te at 1.86 Å, 4 K at 2.65–3.03 Å
O ×1; neighbours 1 Te at 1.83 Å, 3 K at 2.62–2.74 Å
O ×1; neighbours 1 Te at 1.86 Å, 4 K at 2.62–3.10 Å
O ×1; neighbours 1 Te at 1.82 Å, 3 K at 2.57–2.69 Å
O ×1; neighbours 1 O at 1.27 Å, 1 K at 3.16 Å
O ×1; neighbours 1 O at 1.26 Å, 1 Na at 2.65 Å, 1 K at 3.13 Å
O ×1; neighbours 1 O at 1.27 Å, 2 K at 3.08–3.27 Å
O ×1; neighbours 1 O at 1.27 Å, 1 Na at 2.75 Å, 1 K at 2.95 Å
O ×1; neighbours 1 O at 1.20 Å, 2 K at 2.96–3.15 Å
O ×1; neighbours 1 O at 1.20 Å, 2 K at 2.85–3.18 Å
O ×1; neighbours 1 O at 1.21 Å, 1 K at 3.41 Å
O ×1; neighbours 1 O at 1.21 Å, 2 K at 2.99–3.50 Å
O ×1; neighbours 1 Na at 2.27 Å, 3 K at 2.64–2.74 Å
O ×1; neighbours 1 Na at 2.27 Å, 3 K at 2.68–2.79 Å
O ×1; neighbours 1 O at 1.20 Å, 1 Na at 2.57 Å
O ×1; neighbours 1 O at 1.20 Å, 1 K at 2.78 Å
Volume 641.6 Å³ per formula unit, formation energy -656 kcal/mol

### K3NaRe2O9
Space group P-1 (No. 2), 30 atoms in the conventional cell
Cell: a = 5.949 Å, b = 5.950 Å, c = 14.251 Å, α = 90.79 °, β = 90.86 °, γ = 119.91 °
K ×2; neighbours 12 O at 2.76–3.16 Å
K ×2; neighbours 11 O at 2.74–3.35 Å
K ×2; neighbours 11 O at 2.74–3.39 Å
Na ×1; neighbours 6 O at 2.29–2.32 Å
Na ×1; neighbours 6 O at 2.29–2.32 Å
Re ×2; neighbours 6 O at 1.75–2.18 Å
Re ×2; neighbours 6 O at 1.75–2.19 Å
O ×2; neighbours 2 Re at 1.90–2.19 Å, 4 K at 2.74–3.01 Å
O ×2; neighbours 2 Re at 2.02 Å, 4 K at 2.81–3.00 Å
O ×2; neighbours 2 Re at 1.91–2.18 Å, 4 K at 2.74–3.02 Å
O ×2; neighbours 1 Re at 1.75 Å, 1 Na at 2.32 Å, 4 K at 2.97–3.14 Å
O ×2; neighbours 1 Re at 1.75 Å, 1 Na at 2.32 Å, 4 K at 3.00–3.16 Å
O ×2; neighbours 1 Re at 1.76 Å, 1 Na at 2.29 Å, 4 K at 2.78–3.39 Å
O ×2; neighbours 1 Re at 1.76 Å, 1 Na at 2.29 Å, 4 K at 2.78–3.35 Å
O ×2; neighbours 1 Re at 1.77 Å, 1 Na at 2.30 Å, 3 K at 2.76–3.02 Å
O ×2; neighbours 1 Re at 1.77 Å, 1 Na at 2.30 Å, 3 K at 2.77–3.03 Å
Volume 218.5 Å³ per formula unit, formation energy -672 kcal/mol

### K3NaRu2O8
Space group C2/c (No. 15), 56 atoms in the conventional cell
Cell: a = 10.191 Å, b = 5.933 Å, c = 15.089 Å, β = 91.40 °
K ×8; neighbours 9 O at 2.58–3.18 Å
K ×4; neighbours 10 O at 2.70–3.34 Å
Na ×4; neighbours 6 O at 2.34–2.41 Å
Ru ×8; neighbours 4 O at 1.75–1.79 Å
O ×8; neighbours 1 Ru at 1.79 Å, 1 Na at 2.34 Å, 4 K at 2.82–3.02 Å
O ×8; neighbours 1 Ru at 1.77 Å, 1 Na at 2.41 Å, 3 K at 2.70–3.18 Å
O ×8; neighbours 1 Ru at 1.78 Å, 1 Na at 2.34 Å, 4 K at 2.86–3.08 Å
O ×8; neighbours 1 Ru at 1.75 Å, 3 K at 2.58–3.34 Å
Volume 228.0 Å³ per formula unit, formation energy -439 kcal/mol

### KNaSO4
Space group P3m1 (No. 156), 14 atoms in the conventional cell
Cell: a = 5.548 Å, c = 7.122 Å
K ×1; neighbours 10 O at 2.54–2.95 Å
K ×1; neighbours 12 O at 2.79–3.21 Å
Na ×1; neighbours 6 O at 2.31 Å
Na ×1; neighbours 7 O at 2.27–2.78 Å
S ×1; neighbours 4 O at 1.45–1.48 Å
S ×1; neighbours 4 O at 1.46–1.48 Å
O ×3; neighbours 1 S at 1.48 Å, 3 Na at 2.31–2.78 Å, 2 K at 2.81–2.95 Å
O ×3; neighbours 1 S at 1.48 Å, 1 Na at 2.31 Å, 3 K at 2.79 Å
O ×1; neighbours 1 S at 1.45 Å, 4 K at 2.54–3.21 Å
O ×1; neighbours 1 S at 1.46 Å, 1 Na at 2.27 Å, 3 K at 3.21 Å
Volume 94.9 Å³ per formula unit, formation energy -339 kcal/mol

### KNaSO4
Space group P-3m1 (No. 164), 14 atoms in the conventional cell
Cell: a = 5.550 Å, c = 7.110 Å
K ×2; neighbours 10 O at 2.49–2.99 Å
Na ×1; neighbours 6 O at 2.35 Å
Na ×1; neighbours 6 O at 2.75 Å
S ×2; neighbours 4 O at 1.45–1.49 Å
O ×6; neighbours 1 S at 1.49 Å, 2 Na at 2.35–2.75 Å, 3 K at 2.80–2.99 Å
O ×2; neighbours 1 S at 1.45 Å, 1 K at 2.49 Å
Volume 94.8 Å³ per formula unit, formation energy -336 kcal/mol

### K3NaS2O8
Space group P-3m1 (No. 164), 14 atoms in the conventional cell
Cell: a = 5.623 Å, c = 7.237 Å
K ×2; neighbours 10 O at 2.57–3.02 Å
K ×1; neighbours 12 O at 2.87–3.25 Å
Na ×1; neighbours 6 O at 2.34 Å
S ×2; neighbours 4 O at 1.45–1.48 Å
O ×6; neighbours 1 S at 1.48 Å, 1 Na at 2.34 Å, 4 K at 2.83–3.02 Å
O ×2; neighbours 1 S at 1.45 Å, 4 K at 2.57–3.25 Å
Volume 198.1 Å³ per formula unit, formation energy -689 kcal/mol
Same arrangement of atoms: K3NaCr2O8, Rb3NaW2O8, K3NaSe2O8, K3YV2O8

### K4Na2Si6O15
Space group C2/c (No. 15), 108 atoms in the conventional cell
Cell: a = 19.644 Å, b = 7.299 Å, c = 12.607 Å, β = 117.78 °
K ×8; neighbours 7 O at 2.60–3.52 Å
K ×8; neighbours 7 O at 2.60–3.35 Å
Na ×8; neighbours 5 O at 2.27–2.68 Å
Si ×8; neighbours 4 O at 1.57–1.65 Å
Si ×8; neighbours 4 O at 1.56–1.65 Å
Si ×8; neighbours 4 O at 1.56–1.65 Å
O ×8; neighbours 1 Si at 1.57 Å, 1 Na at 2.45 Å, 2 K at 2.61 Å
O ×8; neighbours 2 Si at 1.64 Å, 2 K at 2.90–3.16 Å
O ×8; neighbours 2 Si at 1.64 Å, 1 Na at 2.68 Å, 1 K at 3.26 Å
O ×8; neighbours 2 Si at 1.65 Å, 2 K at 2.88 Å
O ×8; neighbours 1 Si at 1.56 Å, 2 Na at 2.27–2.33 Å, 1 K at 2.60 Å
O ×8; neighbours 2 Si at 1.64 Å, 2 K at 2.82–2.95 Å
O ×4; neighbours 2 Si at 1.62 Å, 2 K at 3.52 Å
O ×8; neighbours 1 Si at 1.56 Å, 1 Na at 2.29 Å, 3 K at 2.60–3.35 Å
Volume 399.8 Å³ per formula unit, formation energy -1788 kcal/mol

### K3NaSn2Si3O12
Space group R-3c (No. 167), 126 atoms in the conventional cell
Cell: a = 9.198 Å, c = 21.853 Å
K ×18; neighbours 10 O at 2.57–3.15 Å, 2 Si at 2.96 Å
Na ×6; neighbours 6 O at 2.47 Å
Si ×18; neighbours 4 O at 1.63 Å, 2 K at 2.96 Å
Sn ×12; neighbours 6 O at 2.03–2.08 Å
O ×36; neighbours 1 Si at 1.63 Å, 1 Sn at 2.03 Å, 3 K at 2.67–3.15 Å
O ×36; neighbours 1 Si at 1.63 Å, 1 Sn at 2.08 Å, 1 Na at 2.47 Å, 2 K at 2.57–2.69 Å
Volume 266.8 Å³ per formula unit, formation energy -1235 kcal/mol
Same arrangement of atoms: K3NaTi2Si3O12, K3NaSi3Ge2O12

* * *

Crystal structures (±0.05 eV/atom)

### K2NiFeC6N6
Space group Fm-3m (No. 225), 64 atoms in the conventional cell
Cell: a = 10.200 Å
K ×8 at 0.2500 0.2500 0.7500
Fe ×4 at 0.0000 0.0000 0.0000; neighbours 6 C at 1.89 Å
Ni ×4 at 0.5000 0.0000 0.0000; neighbours 6 N at 2.05 Å
C ×24 at 0.5000 0.3151 0.0000; neighbours 1 N at 1.17 Å, 1 Fe at 1.89 Å
N ×24 at 0.2006 0.5000 0.0000; neighbours 1 C at 1.17 Å, 1 Ni at 2.05 Å
Volume 265.3 Å³ per formula unit, formation energy -0.094 eV/atom

---

### MgZnNi4O8
Space group Cm (No. 8), 28 atoms in the conventional cell
Cell: a = 13.702 Å, b = 2.835 Å, c = 8.499 Å, β = 119.87 °
Mg ×2 at 0.4313 0.5000 0.8387; neighbours 5 O at 1.88–2.23 Å
Zn ×2 at 0.1859 0.5000 0.1605; neighbours 5 O at 2.02–2.15 Å
Ni ×2 at 0.4143 0.0000 0.1874; neighbours 5 O at 1.86–1.94 Å
Ni ×2 at 0.3503 0.5000 0.4982; neighbours 6 O at 2.01–2.08 Å
Ni ×2 at 0.6623 0.5000 0.4970; neighbours 6 O at 1.84–1.89 Å
Ni ×2 at 0.6046 0.0000 0.7815; neighbours 5 O at 1.85–1.98 Å
O ×2 at 0.5923 0.5000 0.6338; neighbours 3 Ni at 1.84 Å
O ×2 at 0.5748 0.0000 0.3542; neighbours 3 Ni at 1.86–1.94 Å
O ×2 at 0.4419 0.0000 0.6885; neighbours 3 Ni at 1.96–2.04 Å, 2 Mg at 1.96 Å
O ×2 at 0.3652 0.5000 0.2750; neighbours 3 Ni at 1.87–2.01 Å, 1 Zn at 2.15 Å
O ×2 at 0.4248 0.5000 0.0546; neighbours 2 Ni at 1.86 Å, 1 Mg at 1.88 Å
O ×2 at 0.2310 0.0000 0.3539; neighbours 3 Ni at 1.87–2.05 Å, 2 Zn at 2.02 Å
O ×2 at 0.6178 0.5000 0.9539; neighbours 2 Ni at 1.98 Å, 2 Zn at 2.08 Å, 1 Mg at 2.23 Å
O ×2 at 0.7592 0.0000 0.6341; neighbours 3 Ni at 1.89–2.08 Å, 1 Mg at 2.12 Å
Volume 143.1 Å³ per formula unit, formation energy -1.256 eV/atom

---

### Ca3MnO4
Space group Cmmm (No. 65), 16 atoms in the conventional cell
Cell: a = 6.627 Å, b = 9.384 Å, c = 3.329 Å
Ca ×2 at 0.0000 0.5000 0.5000; neighbours 6 O at 2.38 Å
Ca ×4 at 0.7500 0.2500 0.0000; neighbours 6 O at 2.35 Å
Mn ×2 at 0.0000 0.0000 0.5000; neighbours 6 O at 2.31 Å
O ×4 at 0.0000 0.2462 0.5000; neighbours 1 Mn at 2.31 Å, 5 Ca at 2.35–2.38 Å
O ×4 at 0.2580 0.5000 0.0000; neighbours 2 Mn at 2.31 Å, 4 Ca at 2.35–2.39 Å
Volume 103.5 Å³ per formula unit, formation energy -2.961 eV/atom

* * *

Polymorphs of K4NiP6O25 (±20 kJ/mol)

a) P1, 535.8 Å³ per formula unit, relative energy 18.1 kJ/mol; a = 7.264 Å, b = 7.313 Å, c = 11.597 Å, α = 94.3 °, β = 101.1 °, γ = 115.7 °
   K: 7 to 9 O at 2.59–3.53 Å
   Ni: 6 O at 1.75–2.23 Å
   P: 4 O at 1.47–1.63 Å
   O: 0 to 2 P at 1.47–1.63 Å, 0 to 3 K at 2.59–3.53 Å, 0 to 1 Ni at 1.75–2.23 Å, 0 to 1 O at 1.19 Å

b) P1, 593.6 Å³ per formula unit, relative energy 0.0 kJ/mol; a = 7.098 Å, b = 7.462 Å, c = 11.989 Å, α = 74.8 °, β = 82.1 °, γ = 76.4 °
   K: 7 to 10 O at 2.53–3.54 Å
   Ni: 4 O at 1.67–1.92 Å
   P: 4 O at 1.46–1.68 Å
   O: 0 to 2 P at 1.46–1.68 Å, 0 to 3 K at 2.53–3.54 Å, 0 to 1 Ni at 1.67–1.92 Å, 0 to 2 O at 1.21–1.27 Å

* * *

Crystal structures (±0.05 eV/atom)

K2NaNiF6
Space group I4/mmm (No. 139), 20 atoms in the conventional cell
Cell: a = 5.664 Å, c = 8.340 Å
K ×4; neighbours 12 F at 2.83–2.90 Å
Na ×2; neighbours 6 F at 2.19 Å
Ni ×2; neighbours 6 F at 1.80–1.98 Å
F ×8; neighbours 1 Ni at 1.80 Å, 1 Na at 2.20 Å, 4 K at 2.90 Å
F ×4; neighbours 1 Ni at 1.98 Å, 1 Na at 2.19 Å, 4 K at 2.83 Å
Volume 133.8 Å³ per formula unit, formation energy -2.641 eV/atom

DyNi4Cd
Space group F-43m (No. 216), 24 atoms in the conventional cell
Cell: a = 6.985 Å
Dy ×4; neighbours 12 Ni at 2.90 Å, 4 Cd at 3.02 Å
Cd ×4; neighbours 12 Ni at 2.89 Å, 4 Dy at 3.02 Å
Ni ×16; neighbours 6 Ni at 2.45–2.49 Å, 3 Cd at 2.89 Å, 3 Dy at 2.90 Å
Volume 85.2 Å³ per formula unit, formation energy -0.372 eV/atom

Na7Zn3TiP5SO24
Space group P1 (No. 1), 123 atoms in the conventional cell
Cell: a = 8.834 Å, b = 8.839 Å, c = 21.269 Å, α = 90.00 °, β = 88.61 °, γ = 60.21 °
Na: neighbours 6 to 9 O at 2.27–3.05 Å
Ti: neighbours 6 O at 1.85–2.04 Å
Zn: neighbours 4 to 6 O at 1.93–2.31 Å
P: neighbours 4 O at 1.50–1.59 Å
S: neighbours 4 O at 1.45–1.50 Å
O: neighbours 0 to 1 P at 1.50–1.59 Å, 0 to 1 Zn at 1.93–2.31 Å, 1 to 3 Na at 2.27–3.05 Å, 0 to 1 S at 1.45–1.50 Å, 0 to 1 Ti at 1.85–2.04 Å
Volume 480.3 Å³ per formula unit, formation energy -2.432 eV/atom

Na10Ca3Hf5Si6S6O48
Space group P1 (No. 1), 234 atoms in the conventional cell
Cell: a = 9.023 Å, b = 15.504 Å, c = 23.167 Å, α = 89.95 °, β = 89.41 °, γ = 89.68 °
Na: neighbours 4 to 9 O at 2.22–3.04 Å
Ca: neighbours 6 O at 2.14–2.54 Å
Hf: neighbours 6 O at 1.93–2.33 Å
Si: neighbours 4 O at 1.58–1.69 Å
S: neighbours 4 O at 1.43–1.52 Å
O: neighbours 0 to 1 Si at 1.58–1.69 Å, 0 to 1 Hf at 1.93–2.33 Å, 0 to 3 Na at 2.22–3.04 Å, 0 to 1 S at 1.43–1.52 Å, 0 to 1 Ca at 2.14–2.54 Å
Volume 1080.3 Å³ per formula unit, formation energy -2.682 eV/atom

* * *

Polymorphs of K3NiO2 (±7 meV/atom)

1) P4_12_12, 123.2 Å³ per formula unit, energy above the lowest 0 meV/atom
   K: 4 O at 2.56–3.41 Å
   K: 4 O at 2.72–2.81 Å
   Ni: 2 O at 1.77 Å
   O: 1 Ni at 1.77 Å, 6 K at 2.56–3.41 Å

2) P4_2/mnm, 125.7 Å³ per formula unit, energy above the lowest 3 meV/atom
   K: 4 O at 2.77 Å
   K: 2 O at 2.51 Å
   Ni: 2 O at 1.77 Å
   O: 1 Ni at 1.77 Å, 5 K at 2.51–2.77 Å

* * *

Polymorphs of KMg6Ni (±1.2 kcal/mol)

a) Amm2, 202.6 Å³ per formula unit, relative energy 31.6 kcal/mol; a = 4.584 Å, b = 6.149 Å, c = 14.374 Å
   K (0.500, 0.000, 0.715): 12 Mg at 3.26–4.10 Å, 2 Ni at 3.52 Å, 2 K at 4.58 Å
   Mg (0.000, 0.248, 0.545): 1 Ni at 2.59 Å, 6 Mg at 2.93–3.10 Å, 2 K at 3.67 Å
   Mg (0.000, 0.500, 0.816): 6 Mg at 3.16–3.43 Å, 2 Ni at 3.31 Å, 4 K at 4.10 Å
   Mg (0.500, 0.760, 0.919): 2 Ni at 2.74 Å, 7 Mg at 2.93–3.49 Å, 1 K at 3.28 Å
   Mg (0.500, 0.500, 0.639): 8 Mg at 3.08–3.49 Å, 2 K at 3.26 Å
   Ni (0.000, 0.000, 0.901): 8 Mg at 2.59–3.31 Å, 2 K at 3.52 Å
b) P4/mmm, 190.1 Å³ per formula unit, relative energy 0.0 kcal/mol; a = 7.781 Å, c = 3.139 Å
   K (0.500, 0.500, 0.500): 2 K at 3.14 Å, 12 Mg at 3.73–3.89 Å
   Mg (0.000, 0.500, 0.500): 10 Mg at 3.14–3.23 Å, 2 K at 3.89 Å
   Mg (0.193, 0.193, 0.000): 2 Ni at 2.64 Å, 8 Mg at 3.00–3.23 Å, 2 K at 3.73 Å
   Ni (0.000, 0.000, 0.500): 8 Mg at 2.64 Å

* * *

Polymorphs of KNiH9C2O10 (±15 kJ/mol)

1) P1, 203.9 Å³ per formula unit, relative energy 0.0 kJ/mol
   K: 12 O at 2.77–3.32 Å
   Ni: 6 O at 2.03–2.08 Å
   H: 1 O at 0.97–1.04 Å
   C: 3 O at 1.25–1.34 Å
   O: 0 to 2 H at 0.97–1.04 Å, 0 to 1 Ni at 2.03–2.08 Å, 1 to 2 K at 2.77–3.32 Å, 0 to 1 C at 1.25–1.34 Å
2) P1, 258.6 Å³ per formula unit, relative energy 1076.7 kJ/mol
   K: 8 O at 2.68–3.21 Å
   Ni: 3 O at 1.93–1.99 Å
   H: 1 O at 0.96–1.01 Å
   C: 1 O at 1.12 Å
   O: 0 to 2 H at 0.96–1.01 Å, 0 to 1 K at 2.68–3.21 Å, 0 to 1 Ni at 1.93–1.99 Å, 0 to 1 O at 1.46–1.48 Å, 0 to 1 C at 1.12 Å